# Relaxed crystal structures (computed, from a machine-learned potential, ±6 kJ/mol per atom)

BP
Space group P6_3mc (No. 186), 4 atoms in the conventional cell
Cell: a = 3.184 Å, c = 5.281 Å
B ×2 at 0.6667 0.3333 0.5003
P ×2 at 0.6667 0.3333 0.8747
Volume 23.2 Å³ per formula unit, formation energy -95 kJ/mol
Same arrangement of atoms: SiC, HgS, LiI, GaN

B13P
Space group Cm (No. 8), 28 atoms in the conventional cell
Cell: a = 8.698 Å, b = 5.910 Å, c = 5.127 Å, β = 116.21 °
B ×2 at 0.8378 0.0000 0.7379
B ×4 at 0.5553 0.2547 0.2033
B ×2 at 0.1808 0.0000 0.2903
B ×4 at 0.4552 0.7414 0.8157
B ×2 at 0.9863 0.0000 0.3246
B ×4 at 0.8310 0.1634 0.0126
B ×2 at 0.0147 0.0000 0.6754
B ×4 at 0.1697 0.8431 0.9900
B ×2 at 0.5461 0.0000 0.3495
P ×2 at 0.4120 0.0000 0.5793
Volume 118.2 Å³ per formula unit, formation energy -39 kJ/mol

B6P
Space group R-3m (No. 166), 42 atoms in the conventional cell
Cell: a = 5.966 Å, c = 11.789 Å
B ×18 at 0.1556 0.8444 0.0285
B ×18 at 0.2289 0.7711 0.7844
P ×6 at 0.3333 0.6667 0.0720
Volume 60.6 Å³ per formula unit, formation energy -216 kJ/mol
Same arrangement of atoms: B6As

B13P2
Space group P1 (No. 1), 15 atoms in the conventional cell
Cell: a = 4.505 Å, b = 4.671 Å, c = 8.379 Å, α = 99.79 °, β = 95.44 °, γ = 116.34 °
B ×1 at 0.9424 0.0048 0.5645
B ×1 at 0.1926 0.1391 0.7725
B ×1 at 0.8388 0.1464 0.7636
B ×1 at 0.2102 0.5121 0.7582
B ×1 at 0.7996 0.4986 0.2439
B ×1 at 0.8282 0.8677 0.2130
B ×1 at 0.1613 0.8340 0.2170
B ×1 at 0.2275 0.6367 0.3676
B ×1 at 0.6259 0.7046 0.3659
B ×1 at 0.1301 0.4331 0.5329
B ×1 at 0.8836 0.5885 0.4660
B ×1 at 0.7703 0.3243 0.6126
B ×1 at 0.3797 0.3087 0.6255
P ×1 at 0.4539 0.9664 0.8650
P ×1 at 0.5558 0.0351 0.1319
Volume 152.8 Å³ per formula unit, formation energy 335 kJ/mol

B8P
Space group Cm (No. 8), 54 atoms in the conventional cell
Cell: a = 8.634 Å, b = 5.881 Å, c = 10.072 Å, β = 112.62 °
B ×4 at 0.0372 0.7681 0.0969
B ×4 at 0.5449 0.7634 0.5881
B ×2 at 0.0476 0.5000 0.3542
B ×2 at 0.0383 0.0000 0.8591
B ×4 at 0.9670 0.7417 0.4010
B ×4 at 0.4533 0.7333 0.9109
B ×2 at 0.4597 0.5000 0.1601
B ×2 at 0.4583 0.0000 0.6383
B ×4 at 0.6702 0.6565 0.0080
B ×4 at 0.1799 0.6582 0.5025
B ×2 at 0.6723 0.5000 0.1650
B ×2 at 0.1764 0.5000 0.6630
B ×4 at 0.3298 0.8376 0.4869
B ×4 at 0.3208 0.3442 0.0035
B ×2 at 0.3300 0.0000 0.3307
B ×2 at 0.8214 0.0000 0.8402
P ×2 at 0.3887 0.0000 0.7974
P ×2 at 0.1017 0.5000 0.1965
P ×2 at 0.1086 0.0000 0.7028
Volume 78.7 Å³ per formula unit, formation energy -71 kJ/mol

BP
Space group F-43m (No. 216), 8 atoms in the conventional cell
Cell: a = 4.526 Å
B ×4 at 0.5000 0.0000 0.0000
P ×4 at 0.7500 0.2500 0.2500
Volume 23.2 Å³ per formula unit, formation energy -97 kJ/mol
Same arrangement of atoms: GaGe, BeSe, CdN, ZnSe

BPS4
Space group I222 (No. 23), 12 atoms in the conventional cell
Cell: a = 5.235 Å, b = 5.579 Å, c = 8.863 Å
B ×2 at 0.5000 0.0000 0.0000
P ×2 at 0.0000 0.0000 0.0000
S ×8 at 0.2347 0.3055 0.3844
Volume 129.4 Å³ per formula unit, formation energy -222 kJ/mol

PaB3
Space group P6_3/mmc (No. 194), 8 atoms in the conventional cell
Cell: a = 5.399 Å, c = 3.472 Å
Pa ×2 at 0.6667 0.3333 0.2500
B ×6 at 0.8867 0.1133 0.7500
Volume 43.8 Å³ per formula unit, formation energy -97 kJ/mol

# Relaxed crystal structures (±5 kJ/mol per atom)

### Pb2B2S5
Space group P4_12_12 (No. 92), 72 atoms in the conventional cell
Cell: a = 9.578 Å, c = 15.404 Å
B ×8; neighbours 4 S at 1.90–1.95 Å
B ×8; neighbours 4 S at 1.90–1.93 Å
Pb ×8; neighbours 9 S at 2.74–3.52 Å
Pb ×8; neighbours 7 S at 2.78–3.33 Å
S ×8; neighbours 2 B at 1.92 Å, 3 Pb at 3.01–3.18 Å
S ×8; neighbours 2 B at 1.93–1.95 Å, 3 Pb at 2.81–3.52 Å
S ×8; neighbours 1 B at 1.90 Å, 5 Pb at 2.81–3.50 Å
S ×4; neighbours 2 B at 1.90 Å, 2 Pb at 3.26 Å
S ×8; neighbours 1 B at 1.93 Å, 3 Pb at 2.74–3.06 Å
S ×4; neighbours 2 B at 1.91 Å, 2 Pb at 3.05 Å
Volume 176.6 Å³ per formula unit, formation energy -480 kJ/mol

### PbBSbS4
Space group P2_1 (No. 4), 14 atoms in the conventional cell
Cell: a = 5.923 Å, b = 6.182 Å, c = 9.218 Å, β = 108.57 °
B ×2; neighbours 3 S at 1.80 Å
Sb ×2; neighbours 3 S at 2.46–2.52 Å
Pb ×2; neighbours 7 S at 2.72–3.55 Å
S ×2; neighbours 1 Sb at 2.46 Å, 3 Pb at 2.76–3.55 Å
S ×2; neighbours 1 B at 1.80 Å, 1 Sb at 2.52 Å, 1 Pb at 3.27 Å
S ×2; neighbours 1 B at 1.81 Å, 1 Sb at 2.50 Å, 2 Pb at 3.27–3.54 Å
S ×2; neighbours 1 B at 1.80 Å, 1 Pb at 2.72 Å
Volume 160.0 Å³ per formula unit, formation energy -315 kJ/mol

### BSiPb
Space group P-6m2 (No. 187), 3 atoms in the conventional cell
Cell: a = 3.422 Å, c = 5.471 Å
Si ×1; neighbours 3 B at 1.98 Å
B ×1; neighbours 3 Si at 1.98 Å, 2 Pb at 2.74 Å
Pb ×1; neighbours 2 B at 2.74 Å, 6 Pb at 3.42 Å
Volume 55.5 Å³ per formula unit, formation energy 80 kJ/mol

### Pd16B3
Space group C2/c (No. 15), 76 atoms in the conventional cell
Cell: a = 16.036 Å, b = 8.011 Å, c = 8.936 Å, β = 116.77 °
B ×4; neighbours 6 Pd at 2.05 Å
B ×8; neighbours 6 Pd at 2.02–2.10 Å
Pd ×4; neighbours 1 B at 2.06 Å, 12 Pd at 2.78–2.91 Å
Pd ×4; neighbours 1 B at 2.06 Å, 12 Pd at 2.77–2.91 Å
Pd ×8; neighbours 1 B at 2.02 Å, 12 Pd at 2.74–2.94 Å
Pd ×8; neighbours 1 B at 2.05 Å, 12 Pd at 2.76–2.91 Å
Pd ×8; neighbours 1 B at 2.04 Å, 12 Pd at 2.75–2.93 Å
Pd ×8; neighbours 1 B at 2.05 Å, 12 Pd at 2.76–2.91 Å
Pd ×8; neighbours 2 B at 2.10 Å, 12 Pd at 2.77–2.93 Å
Pd ×8; neighbours 1 B at 2.03 Å, 12 Pd at 2.74–2.94 Å
Pd ×8; neighbours 1 B at 2.05 Å, 12 Pd at 2.75–2.92 Å
Volume 256.2 Å³ per formula unit, formation energy -366 kJ/mol

### Pd5B2
Space group C2/c (No. 15), 28 atoms in the conventional cell
Cell: a = 12.739 Å, b = 4.927 Å, c = 5.442 Å, β = 97.14 °
B ×8; neighbours 7 Pd at 2.12–2.47 Å
Pd ×8; neighbours 2 B at 2.12–2.16 Å, 12 Pd at 2.76–3.06 Å
Pd ×8; neighbours 3 B at 2.13–2.47 Å, 11 Pd at 2.69–3.06 Å
Pd ×4; neighbours 4 B at 2.25–2.28 Å, 10 Pd at 2.69–2.95 Å
Volume 84.7 Å³ per formula unit, formation energy -181 kJ/mol

### Pd2B
Space group Pnnm (No. 58), 6 atoms in the conventional cell
Cell: a = 4.687 Å, b = 5.103 Å, c = 3.103 Å
B ×2; neighbours 6 Pd at 2.10–2.12 Å
Pd ×4; neighbours 3 B at 2.10–2.12 Å, 12 Pd at 2.82–3.10 Å
Volume 37.1 Å³ per formula unit, formation energy -72 kJ/mol

### Pd5B
Space group I4/mmm (No. 139), 12 atoms in the conventional cell
Cell: a = 3.074 Å, c = 17.264 Å
B ×2; neighbours 6 Pd at 1.95–2.17 Å
Pd ×4; neighbours 1 B at 1.95 Å, 13 Pd at 2.69–3.15 Å
Pd ×2; neighbours 4 B at 2.17 Å, 12 Pd at 2.92–3.07 Å
Pd ×4; neighbours 13 Pd at 2.68–3.15 Å
Volume 81.6 Å³ per formula unit, formation energy -44 kJ/mol

### Pd6B
Space group C2/c (No. 15), 28 atoms in the conventional cell
Cell: a = 4.895 Å, b = 8.452 Å, c = 9.337 Å, β = 99.90 °
B ×4; neighbours 6 Pd at 2.04 Å
Pd ×8; neighbours 1 B at 2.04 Å, 12 Pd at 2.78–2.91 Å
Pd ×8; neighbours 1 B at 2.05 Å, 12 Pd at 2.75–2.91 Å
Pd ×8; neighbours 1 B at 2.06 Å, 12 Pd at 2.75–2.91 Å
Volume 95.1 Å³ per formula unit, formation energy -126 kJ/mol